Relaxed crystal structures (calculated, machine-learned potential, ±0.03 eV per atom)

### NaV2O4
Space group C2 (No. 5), 28 atoms in the conventional cell
Cell: a = 11.594 Å, b = 5.922 Å, c = 4.953 Å, β = 104.43 °
Na ×2; neighbours 6 O at 2.33–2.71 Å
Na ×2; neighbours 6 O at 2.29–2.70 Å
V ×4; neighbours 6 O at 1.84–2.01 Å, 2 V at 2.79–2.86 Å
V ×4; neighbours 6 O at 1.96–2.06 Å, 2 V at 2.79–2.86 Å
O ×4; neighbours 3 V at 1.96–2.01 Å, 2 Na at 2.37–2.71 Å
O ×4; neighbours 3 V at 1.84–2.06 Å, 2 Na at 2.38–2.70 Å
O ×4; neighbours 3 V at 1.96–1.99 Å, 1 Na at 2.33 Å
O ×4; neighbours 3 V at 1.94–1.98 Å, 1 Na at 2.29 Å
Volume 82.3 Å³ per formula unit, formation energy -16.97 eV per formula unit

### Na5V7O14
Space group P-1 (No. 2), 26 atoms in the conventional cell
Cell: a = 5.131 Å, b = 7.078 Å, c = 8.187 Å, α = 91.84 °, β = 102.96 °, γ = 97.88 °
Na ×2; neighbours 6 O at 2.32–2.41 Å
Na ×1; neighbours 6 O at 2.35–2.38 Å
Na ×2; neighbours 6 O at 2.34–2.41 Å
V ×2; neighbours 6 O at 1.85–2.01 Å
V ×2; neighbours 6 O at 1.99–2.08 Å
V ×2; neighbours 6 O at 1.98–2.07 Å
V ×1; neighbours 6 O at 1.98–2.07 Å
O ×2; neighbours 3 V at 1.97–2.04 Å, 2 Na at 2.35 Å
O ×2; neighbours 3 V at 2.00–2.07 Å, 3 Na at 2.36–2.41 Å
O ×2; neighbours 3 V at 1.92–2.06 Å, 2 Na at 2.36–2.38 Å
O ×2; neighbours 3 V at 1.98–2.01 Å, 2 Na at 2.35–2.37 Å
O ×2; neighbours 3 V at 1.85–2.08 Å, 2 Na at 2.34 Å
O ×2; neighbours 3 V at 1.98–2.00 Å, 2 Na at 2.32–2.41 Å
O ×2; neighbours 3 V at 1.99 Å, 2 Na at 2.36–2.39 Å
Volume 286.4 Å³ per formula unit, formation energy -62.78 eV per formula unit

### NaV6O11
Space group Cmcm (No. 63), 72 atoms in the conventional cell
Cell: a = 5.691 Å, b = 10.013 Å, c = 12.994 Å
Na ×4; neighbours 12 O at 2.72–2.95 Å
V ×8; neighbours 6 O at 1.91–2.09 Å, 1 V at 2.68 Å
V ×4; neighbours 6 O at 1.93–2.03 Å
V ×8; neighbours 6 O at 1.91–2.02 Å, 2 V at 2.85 Å
V ×4; neighbours 5 O at 1.72–2.08 Å
O ×8; neighbours 4 V at 2.02–2.08 Å
O ×8; neighbours 3 V at 1.91–1.95 Å, 1 Na at 2.75 Å
O ×16; neighbours 3 V at 1.91–1.93 Å, 1 Na at 2.72 Å
O ×4; neighbours 3 V at 1.72–2.09 Å, 2 Na at 2.85 Å
O ×8; neighbours 3 V at 1.82–2.01 Å, 2 Na at 2.82–2.95 Å
Volume 185.1 Å³ per formula unit, formation energy -44.93 eV per formula unit